Crystal structures (calculated, ±5 kJ/mol per atom)

Sr2CaI6
Space group Pc (No. 7), 36 atoms in the conventional cell
Cell: a = 23.416 Å, b = 7.763 Å, c = 8.091 Å, β = 91.14 °
Sr ×2 at 0.1550 0.7831 0.5643
Sr ×2 at 0.3267 0.7709 0.9520
Sr ×2 at 0.6512 0.7873 0.0512
Sr ×2 at 0.8197 0.7754 0.4510
Ca ×2 at 0.9958 0.7483 0.1430
Ca ×2 at 0.4984 0.7440 0.4457
I ×2 at 0.6183 0.5917 0.3964
I ×2 at 0.1067 0.5622 0.2442
I ×2 at 0.9397 0.4600 0.9260
I ×2 at 0.4549 0.6064 0.0984
I ×2 at 0.2708 0.5536 0.6416
I ×2 at 0.7735 0.4198 0.6192
I ×2 at 0.5580 0.0603 0.2599
I ×2 at 0.0655 0.0523 0.3655
I ×2 at 0.9013 0.9892 0.7104
I ×2 at 0.3944 0.0983 0.1107
I ×2 at 0.2388 0.0567 0.7692
I ×2 at 0.7316 0.9327 0.7519
Volume 367.6 Å³ per formula unit, formation energy -1640 kJ/mol

Sr2CaI6
Space group P-31m (No. 162), 9 atoms in the conventional cell
Cell: a = 8.004 Å, c = 7.017 Å
Sr ×2 at 0.3333 0.6667 0.5000
Ca ×1 at 0.0000 0.0000 0.0000
I ×6 at 0.0000 0.6696 0.7606
Volume 389.3 Å³ per formula unit, formation energy -1634 kJ/mol

TlCaI3
Space group Cmcm (No. 63), 20 atoms in the conventional cell
Cell: a = 4.495 Å, b = 14.895 Å, c = 11.486 Å
Ca ×4 at 0.5000 0.0000 0.5000
Tl ×4 at 0.0000 0.2457 0.7500
I ×8 at 0.5000 0.3608 0.5542
I ×4 at 0.5000 0.0738 0.7500
Volume 192.3 Å³ per formula unit, formation energy -663 kJ/mol

CaUI6
Space group P-31c (No. 163), 16 atoms in the conventional cell
Cell: a = 7.435 Å, c = 13.816 Å
Ca ×2 at 0.6667 0.3333 0.7500
U ×2 at 0.0000 0.0000 0.5000
I ×12 at 0.6581 0.9819 0.6231
Volume 330.7 Å³ per formula unit, formation energy -1044 kJ/mol

Ca2In
Space group Pnma (No. 62), 12 atoms in the conventional cell
Cell: a = 7.229 Å, b = 5.332 Å, c = 9.935 Å
Ca ×4 at 0.9650 0.7500 0.7986
Ca ×4 at 0.8282 0.7500 0.4353
In ×4 at 0.7758 0.7500 0.1134
Volume 95.7 Å³ per formula unit, formation energy -111 kJ/mol

Ca8In3
Space group P-1 (No. 2), 22 atoms in the conventional cell
Cell: a = 9.552 Å, b = 9.646 Å, c = 9.716 Å, α = 98.95 °, β = 101.22 °, γ = 119.64 °
Ca ×2 at 0.9587 0.5608 0.6700
Ca ×2 at 0.5315 0.2017 0.6506
Ca ×2 at 0.7010 0.9996 0.1103
Ca ×2 at 0.3338 0.3789 0.1104
Ca ×2 at 0.9211 0.2706 0.8922
Ca ×2 at 0.8789 0.9008 0.6474
Ca ×2 at 0.7740 0.6531 0.2992
Ca ×2 at 0.5422 0.2093 0.2975
In ×1 at 0.5000 0.5000 0.5000
In ×2 at 0.3231 0.6598 0.9725
In ×2 at 0.8268 0.1621 0.4997
In ×1 at 0.0000 0.0000 0.0000
Volume 364.6 Å³ per formula unit, formation energy -369 kJ/mol

* * *

Crystal structures (±0.05 eV/atom)

### CaIrIn4
Space group Pmma (No. 51), 12 atoms in the conventional cell
Cell: a = 8.612 Å, b = 4.211 Å, c = 7.427 Å
Ca ×2 at 0.7500 0.0000 0.3986
In ×2 at 0.5000 0.0000 0.0000
In ×4 at 0.0649 0.5000 0.3155
In ×2 at 0.7500 0.5000 0.0659
Ir ×2 at 0.7500 0.0000 0.8054
Volume 134.7 Å³ per formula unit, formation energy -0.414 eV/atom

### KCaInWO6
Space group F-43m (No. 216), 40 atoms in the conventional cell
Cell: a = 8.015 Å
K ×4 at 0.5000 0.5000 0.0000
Ca ×4 at 0.5000 0.5000 0.5000
In ×4 at 0.7500 0.7500 0.2500
W ×4 at 0.7500 0.2500 0.2500
O ×24 at 0.5127 0.2500 0.2500
Volume 128.7 Å³ per formula unit, formation energy -2.386 eV/atom
Same arrangement of atoms: BaSrNdNbO6, NaEuNbSbO6, BaSrTbSeO6, NaEuBiTiO6

### CaMgIn2
Space group P4/mmm (No. 123), 4 atoms in the conventional cell
Cell: a = 4.691 Å, c = 4.507 Å
Ca ×1 at 0.5000 0.5000 0.5000
Mg ×1 at 0.0000 0.0000 0.5000
In ×2 at 0.5000 0.0000 0.0000
Volume 99.2 Å³ per formula unit, formation energy -0.315 eV/atom

### Ca3In2N4
Space group C2/c (No. 15), 36 atoms in the conventional cell
Cell: a = 10.942 Å, b = 8.663 Å, c = 5.903 Å, β = 90.48 °
Ca ×8 at 0.1115 0.1316 0.4555
Ca ×4 at 0.0000 0.3906 0.7500
In ×8 at 0.7999 0.6209 0.8862
N ×8 at 0.1084 0.1637 0.9859
N ×8 at 0.8505 0.5943 0.5401
Volume 139.9 Å³ per formula unit, formation energy -0.548 eV/atom